## Relaxed crystal structures (computed, machine-learned potential, ±0.05 eV per atom)

ErRh2Cd
Space group Fm-3m (No. 225), 16 atoms in the conventional cell
Cell: a = 6.510 Å
Er ×4 at 0.5000 0.5000 0.5000; neighbours 8 Rh at 2.82 Å, 6 Cd at 3.26 Å, 12 Er at 4.60 Å
Cd ×4 at 0.0000 0.0000 0.0000; neighbours 8 Rh at 2.82 Å, 6 Er at 3.26 Å
Rh ×8 at 0.7500 0.7500 0.7500; neighbours 4 Er at 2.82 Å, 4 Cd at 2.82 Å, 6 Rh at 3.26 Å
Volume 69.0 Å³ per formula unit, formation energy −2.51 eV per formula unit
Same arrangement of atoms: PmAg2Zn, LiPaPt2, YbZrIr2

CdEr4S7
Space group Cm (No. 8), 24 atoms in the conventional cell
Cell: a = 12.545 Å, b = 3.779 Å, c = 11.422 Å, β = 105.68 °
Er ×2 at 0.7999 0.5000 0.1920; neighbours 7 S at 2.70–2.96 Å
Er ×2 at 0.6855 0.0000 0.7914; neighbours 8 S at 2.66–3.16 Å
Er ×2 at 0.9942 0.0000 0.0025; neighbours 6 S at 2.63–2.71 Å
Er ×2 at 0.8891 0.0000 0.5709; neighbours 6 S at 2.65–2.73 Å
Cd ×2 at 0.6169 0.5000 0.4198; neighbours 6 S at 2.59–2.74 Å
S ×2 at 0.7645 0.5000 0.6449; neighbours 4 Er at 2.73–2.87 Å, 1 Cd at 2.73 Å
S ×2 at 0.7452 0.0000 0.3496; neighbours 3 Er at 2.68–2.82 Å, 2 Cd at 2.74 Å
S ×2 at 0.6545 0.0000 0.0475; neighbours 5 Er at 2.71–3.05 Å
S ×2 at 0.8345 0.5000 0.9460; neighbours 5 Er at 2.70–2.96 Å
S ×2 at 0.9588 0.0000 0.2195; neighbours 1 Cd at 2.59 Å, 3 Er at 2.63–2.70 Å
S ×2 at 0.5357 0.5000 0.7883; neighbours 4 Er at 2.64–2.66 Å
S ×2 at 0.5211 0.0000 0.5275; neighbours 3 Er at 2.65–3.16 Å, 2 Cd at 2.71 Å
Volume 260.7 Å³ per formula unit, formation energy −25.24 eV per formula unit

Er2CdTl
Space group Fm-3m (No. 225), 16 atoms in the conventional cell
Cell: a = 7.385 Å
Er ×8 at 0.2500 0.7500 0.7500; neighbours 4 Cd at 3.20 Å, 4 Tl at 3.20 Å, 6 Er at 3.69 Å
Tl ×4 at 0.5000 0.5000 0.0000; neighbours 8 Er at 3.20 Å
Cd ×4 at 0.0000 0.5000 0.0000; neighbours 8 Er at 3.20 Å
Volume 100.7 Å³ per formula unit, formation energy −1.72 eV per formula unit
Same arrangement of atoms: LiSc2Ga, Sc2PdZn, Eu2ZnGa, Nd2HgPb

ErTmCd2
Space group Fm-3m (No. 225), 16 atoms in the conventional cell
Cell: a = 7.322 Å
Er ×4 at 0.5000 0.0000 0.5000; neighbours 8 Cd at 3.17 Å, 6 Tm at 3.66 Å
Tm ×4 at 0.5000 0.0000 0.0000; neighbours 8 Cd at 3.17 Å, 6 Er at 3.66 Å
Cd ×8 at 0.2500 0.2500 0.2500; neighbours 4 Tm at 3.17 Å, 4 Er at 3.17 Å
Volume 98.1 Å³ per formula unit, formation energy −1.44 eV per formula unit
Same arrangement of atoms: Be2IrPd, CeSmZn2, YAu2Sn, RbAcTe2